Relaxed crystal structures (calculated, ±1.2 kcal/mol per atom)

### NbNiB2
Space group Pnma (No. 62), 16 atoms in the conventional cell
Cell: a = 6.033 Å, b = 3.103 Å, c = 8.160 Å
Nb ×4; neighbours 9 B at 2.40–2.54 Å, 5 Ni at 2.70–3.01 Å, 6 Nb at 3.10–3.57 Å
Ni ×4; neighbours 5 B at 2.03–2.16 Å, 2 Ni at 2.44 Å, 5 Nb at 2.70–3.01 Å
B ×4; neighbours 2 B at 1.80 Å, 3 Ni at 2.14–2.16 Å, 4 Nb at 2.40–2.46 Å
B ×4; neighbours 2 B at 1.80 Å, 2 Ni at 2.03–2.05 Å, 5 Nb at 2.42–2.54 Å
Volume 38.2 Å³ per formula unit, formation energy -61 kcal/mol

### MgSi16O32
Space group P2/m (No. 10), 49 atoms in the conventional cell
Cell: a = 9.761 Å, b = 8.294 Å, c = 10.007 Å, β = 90.18 °
Mg ×1
Si ×4; neighbours 4 O at 1.60 Å
Si ×4; neighbours 4 O at 1.60 Å
Si ×4; neighbours 4 O at 1.60 Å
Si ×4; neighbours 4 O at 1.60 Å
O ×2; neighbours 2 Si at 1.60 Å
O ×4; neighbours 2 Si at 1.61 Å
O ×4; neighbours 2 Si at 1.60 Å
O ×4; neighbours 2 Si at 1.61 Å
O ×2; neighbours 2 Si at 1.61 Å
O ×2; neighbours 2 Si at 1.61 Å
O ×4; neighbours 2 Si at 1.61 Å
O ×4; neighbours 2 Si at 1.61 Å
O ×4; neighbours 2 Si at 1.60 Å
O ×2; neighbours 2 Si at 1.60 Å
Volume 810.2 Å³ per formula unit, formation energy -3463 kcal/mol

### Li2Ni2S3O12
Space group Pbca (No. 61), 152 atoms in the conventional cell
Cell: a = 8.449 Å, b = 8.559 Å, c = 23.371 Å
Li ×8; neighbours 4 O at 1.91–1.94 Å
Li ×8; neighbours 5 O at 1.91–2.45 Å
Ni ×8; neighbours 6 O at 1.99–2.14 Å
Ni ×8; neighbours 6 O at 2.01–2.09 Å
S ×8; neighbours 4 O at 1.45–1.48 Å
S ×8; neighbours 4 O at 1.45–1.51 Å
S ×8; neighbours 4 O at 1.45–1.48 Å
O ×8; neighbours 1 S at 1.45 Å, 2 Li at 1.91–1.98 Å
O ×8; neighbours 1 S at 1.47 Å, 1 Li at 1.94 Å, 1 Ni at 2.07 Å
O ×8; neighbours 1 S at 1.51 Å, 2 Ni at 2.13 Å, 1 Li at 2.45 Å
O ×8; neighbours 1 S at 1.45 Å, 1 Ni at 2.03 Å
O ×8; neighbours 1 S at 1.46 Å, 1 Ni at 1.99 Å
O ×8; neighbours 1 S at 1.48 Å, 1 Li at 1.91 Å, 1 Ni at 2.08 Å
O ×8; neighbours 1 S at 1.48 Å, 1 Li at 1.94 Å, 1 Ni at 2.06 Å
O ×8; neighbours 1 S at 1.45 Å, 1 Ni at 2.01 Å
O ×8; neighbours 1 S at 1.48 Å, 1 Li at 1.92 Å, 1 Ni at 2.09 Å
O ×8; neighbours 1 S at 1.45 Å, 1 Ni at 2.01 Å
O ×8; neighbours 1 S at 1.48 Å, 1 Li at 2.01 Å, 1 Ni at 2.07 Å
O ×8; neighbours 1 S at 1.48 Å, 1 Li at 1.99 Å, 1 Ni at 2.02 Å
Volume 211.2 Å³ per formula unit, formation energy -768 kcal/mol

### NaBaFe4As4
Space group Cmmm (No. 65), 20 atoms in the conventional cell
Cell: a = 5.426 Å, b = 13.125 Å, c = 5.425 Å
Ba ×2; neighbours 8 As at 3.29 Å, 8 Fe at 3.80 Å, 4 Na at 3.84 Å
Na ×2; neighbours 8 As at 3.29 Å, 8 Fe at 3.80 Å, 4 Ba at 3.84 Å
Fe ×8; neighbours 4 As at 2.38 Å, 4 Fe at 2.71 Å, 2 Ba at 3.80 Å, 2 Na at 3.80 Å
As ×4; neighbours 4 Fe at 2.38 Å, 2 Ba at 3.29 Å, 2 Na at 3.30 Å
As ×4; neighbours 4 Fe at 2.38 Å, 2 Na at 3.29 Å, 2 Ba at 3.29 Å
Volume 193.2 Å³ per formula unit, formation energy -103 kcal/mol

### Cr23C6
Space group Fm-3m (No. 225), 116 atoms in the conventional cell
Cell: a = 10.608 Å
Cr ×32; neighbours 3 C at 2.09 Å, 10 Cr at 2.43–2.63 Å
Cr ×48; neighbours 2 C at 2.13 Å, 12 Cr at 2.39–2.91 Å
Cr ×8; neighbours 16 Cr at 2.43–2.91 Å
Cr ×4; neighbours 12 Cr at 2.55 Å
C ×24; neighbours 8 Cr at 2.09–2.13 Å
Volume 298.4 Å³ per formula unit, formation energy -36 kcal/mol

### Mg6MnAlO8
Space group Amm2 (No. 38), 32 atoms in the conventional cell
Cell: a = 8.499 Å, b = 5.982 Å, c = 5.985 Å
Mg ×2; neighbours 6 O at 2.10–2.13 Å
Mg ×2; neighbours 6 O at 2.12–2.15 Å
Mg ×8; neighbours 6 O at 2.10–2.17 Å
Mn ×2; neighbours 6 O at 2.12–2.45 Å
Al ×2; neighbours 6 O at 1.81–2.32 Å
O ×4; neighbours 1 Al at 1.81 Å, 4 Mg at 2.12–2.17 Å, 1 Mn at 2.45 Å
O ×4; neighbours 6 Mg at 2.10–2.15 Å
O ×4; neighbours 2 Al at 1.91–2.32 Å, 4 Mg at 2.10–2.15 Å
O ×4; neighbours 4 Mg at 2.10–2.12 Å, 2 Mn at 2.12 Å
Volume 152.1 Å³ per formula unit, formation energy -1027 kcal/mol